Relaxed crystal structure (calculated, machine-learned potential, ±0.7 kcal/mol per atom)

Ba4Cu5PdY2O14
Space group Pmmm (No. 47), 26 atoms in the conventional cell
Cell: a = 3.802 Å, b = 3.868 Å, c = 23.477 Å
Ba ×2 at 0.0000 0.0000 0.5908
Ba ×2 at 0.0000 0.0000 0.0965
Y ×2 at 0.0000 0.0000 0.7472
Cu ×2 at 0.5000 0.5000 0.6758
Cu ×2 at 0.5000 0.5000 0.1817
Cu ×1 at 0.5000 0.5000 0.5000
Pd ×1 at 0.5000 0.5000 0.0000
O ×2 at 0.5000 0.5000 0.5786
O ×2 at 0.5000 0.5000 0.0852
O ×1 at 0.5000 0.0000 0.5000
O ×1 at 0.5000 0.0000 0.0000
O ×2 at 0.0000 0.5000 0.6871
O ×2 at 0.0000 0.5000 0.1928
O ×2 at 0.5000 0.0000 0.6872
O ×2 at 0.5000 0.0000 0.1917
Volume 345.3 Å³ per formula unit, formation energy -1253 kcal/mol